# Lowest-energy products of mixtures of solids, 0 K (computed)

3 ZrCl4 + 4 Sc = 3 Zr + 4 ScCl3
Formation energies (eV): ZrCl4 -10.244; Sc 0.000; Zr 0.000; ScCl3 -9.856.
ΔE = 3×(0.000) + 4×(-9.856) − 3×(-10.244) − 4×(0.000) ≈ -8.69 ± 0.4 eV

26 BeO + 15 Th = 2 Be13Th + 13 ThO2
Formation energies (eV): BeO -6.330; Th 0.000; Be13Th -2.537; ThO2 -12.791.
ΔE = 2×(-2.537) + 13×(-12.791) − 26×(-6.330) − 15×(0.000) ≈ -6.78 ± 0.8 eV

CdBr2 + Zn = Cd + ZnBr2
Formation energies (eV): CdBr2 -3.16; Zn 0.00; Cd 0.00; ZnBr2 -3.32.
ΔE = 1×(0.00) + 1×(-3.32) − 1×(-3.16) − 1×(0.00) = -0.16 ± 0.08 eV

MoSe2 + SiSe2: no products of lower energy found

GeTe + Lu2Te3: no products of lower energy found

3 NbF5 + 5 Pr = 3 Nb + 5 PrF3
Formation energies (eV): NbF5 -18.9656; Pr 0.0000; Nb 0.0000; PrF3 -17.6185.
ΔE = 3×(0.0000) + 5×(-17.6185) − 3×(-18.9656) − 5×(0.0000) ≈ -31.20 ± 0.5 eV

---

3 MoCl4 + 4 Tm -> 3 Mo + 4 TmCl3
Formation energies (kJ/mol): MoCl4 -462.66; Tm 0.00; Mo 0.00; TmCl3 -1002.90.
ΔE = 3×(0.00) + 4×(-1002.90) − 3×(-462.66) − 4×(0.00) ≈ -2624 ± 40 kJ/mol

Np2O5 + Nb2O5: no products of lower energy found

GeSe2 + Tm2Se3: no products of lower energy found